## Crystal structures (computed, ±1.2 kcal/mol per atom)

### Mg3H18B2P2O20
Space group P-1 (No. 2), 45 atoms in the conventional cell
Cell: a = 6.262 Å, b = 6.303 Å, c = 9.725 Å, α = 83.37 °, β = 84.25 °, γ = 73.47 °
Mg ×1; neighbours 6 O at 2.00–2.22 Å
Mg ×2; neighbours 6 O at 2.03–2.10 Å
B ×2; neighbours 4 O at 1.44–1.49 Å
P ×2; neighbours 4 O at 1.51–1.57 Å
H ×2; neighbours 1 O at 0.97 Å
H ×2; neighbours 1 O at 0.97 Å
H ×2; neighbours 1 O at 0.98 Å
H ×2; neighbours 1 O at 0.98 Å
H ×2; neighbours 1 O at 0.97 Å
H ×2; neighbours 1 O at 0.97 Å
H ×2; neighbours 1 O at 0.99 Å
H ×2; neighbours 1 O at 0.98 Å
H ×2; neighbours 1 O at 0.98 Å
O ×2; neighbours 1 P at 1.52 Å, 1 Mg at 2.00 Å
O ×2; neighbours 1 P at 1.53 Å, 1 Mg at 2.07 Å
O ×2; neighbours 1 P at 1.51 Å, 1 Mg at 2.03 Å
O ×2; neighbours 1 B at 1.49 Å, 1 P at 1.57 Å
O ×2; neighbours 1 H at 0.97 Å, 1 B at 1.46 Å, 1 Mg at 2.04 Å
O ×2; neighbours 1 H at 0.97 Å, 1 B at 1.48 Å, 1 Mg at 2.10 Å
O ×2; neighbours 1 H at 0.98 Å, 1 B at 1.44 Å, 1 Mg at 2.06 Å
O ×2; neighbours 2 H at 0.97 Å, 1 Mg at 2.22 Å
O ×2; neighbours 2 H at 0.97 Å, 1 Mg at 2.09 Å
O ×2; neighbours 2 H at 0.98 Å, 1 Mg at 2.09 Å
Volume 364.6 Å³ per formula unit, formation energy -1937 kcal/mol

### MnB2H8
Space group P-4n2 (No. 118), 22 atoms in the conventional cell
Cell: a = 5.560 Å, c = 5.915 Å
Mn ×2; neighbours 8 H at 2.05–2.09 Å, 4 B at 2.46 Å
B ×4; neighbours 4 H at 1.22 Å, 2 Mn at 2.46 Å
H ×8; neighbours 1 B at 1.22 Å, 1 Mn at 2.09 Å
H ×8; neighbours 1 B at 1.22 Å, 1 Mn at 2.05 Å
Volume 91.4 Å³ per formula unit, formation energy -27 kcal/mol

### MnB2H8
Space group P3_112 (No. 151), 99 atoms in the conventional cell
Cell: a = 10.275 Å, c = 10.954 Å
Mn ×6; neighbours 8 H at 2.03–2.10 Å, 4 B at 2.41–2.43 Å
Mn ×3; neighbours 8 H at 2.00–2.10 Å, 4 B at 2.40–2.43 Å
B ×6; neighbours 4 H at 1.22 Å, 2 Mn at 2.41–2.43 Å
B ×3; neighbours 4 H at 1.22 Å, 2 Mn at 2.43 Å
B ×3; neighbours 4 H at 1.22 Å, 2 Mn at 2.43 Å
B ×3; neighbours 4 H at 1.22 Å, 2 Mn at 2.43 Å
B ×3; neighbours 4 H at 1.22 Å, 2 Mn at 2.40 Å
H ×6; neighbours 1 B at 1.23 Å, 1 Mn at 2.00 Å
H ×6; neighbours 1 B at 1.22 Å, 1 Mn at 2.10 Å
H ×6; neighbours 1 B at 1.22 Å, 1 Mn at 2.08 Å
H ×6; neighbours 1 B at 1.22 Å, 1 Mn at 2.10 Å
H ×6; neighbours 1 B at 1.22 Å, 1 Mn at 2.10 Å
H ×6; neighbours 1 B at 1.23 Å, 1 Mn at 2.03 Å
H ×6; neighbours 1 B at 1.23 Å, 1 Mn at 2.03 Å
H ×6; neighbours 1 B at 1.22 Å, 1 Mn at 2.07 Å
H ×6; neighbours 1 B at 1.22 Å, 1 Mn at 2.07 Å
H ×6; neighbours 1 B at 1.22 Å, 1 Mn at 2.05 Å
H ×6; neighbours 1 B at 1.22 Å, 1 Mn at 2.03 Å
H ×6; neighbours 1 B at 1.22 Å, 1 Mn at 2.05 Å
Volume 111.3 Å³ per formula unit, formation energy -28 kcal/mol

### MnB2H8
Space group I4_1/acd (No. 142), 88 atoms in the conventional cell
Cell: a = 7.519 Å, c = 12.486 Å
Mn ×8; neighbours 8 H at 2.05–2.10 Å, 4 B at 2.46 Å
B ×16; neighbours 4 H at 1.22 Å, 2 Mn at 2.46 Å
H ×32; neighbours 1 B at 1.22 Å, 1 Mn at 2.05 Å
H ×32; neighbours 1 B at 1.22 Å, 1 Mn at 2.10 Å
Volume 88.2 Å³ per formula unit, formation energy -28 kcal/mol


MnB2H8
Space group Fddd (No. 70), 176 atoms in the conventional cell, origin choice 2
Cell: a = 10.802 Å, b = 10.854 Å, c = 12.195 Å
Mn ×16 at 0.6250 0.1250 0.3748; neighbours 8 H at 2.02–2.12 Å, 4 B at 2.45 Å
B ×32 at 0.5120 0.9880 0.2498; neighbours 4 H at 1.22 Å, 2 Mn at 2.45 Å
H ×32 at 0.4954 0.8776 0.2615; neighbours 1 B at 1.22 Å, 1 Mn at 2.12 Å
H ×32 at 0.9671 0.2114 0.4197; neighbours 1 B at 1.23 Å, 1 Mn at 2.02 Å
H ×32 at 0.9604 0.2171 0.5803; neighbours 1 B at 1.23 Å, 1 Mn at 2.02 Å
H ×32 at 0.6229 0.0053 0.2377; neighbours 1 B at 1.22 Å, 1 Mn at 2.12 Å
Volume 89.4 Å³ per formula unit, formation energy -28 kcal/mol

NaMn2H2BSi3O11
Space group P-1 (No. 2), 40 atoms in the conventional cell
Cell: a = 6.817 Å, b = 7.511 Å, c = 8.837 Å, α = 99.95 °, β = 103.26 °, γ = 102.75 °
Na ×2 at 0.1174 0.3502 0.1849; neighbours 7 O at 2.30–2.72 Å
Mn ×2 at 0.8687 0.1226 0.3887; neighbours 6 O at 2.16–2.32 Å
Mn ×2 at 0.3764 0.1298 0.4030; neighbours 6 O at 2.14–2.25 Å
Si ×2 at 0.2698 0.4736 0.6155; neighbours 4 O at 1.60–1.65 Å
Si ×2 at 0.5450 0.2593 0.7867; neighbours 4 O at 1.61–1.63 Å
Si ×2 at 0.9901 0.2639 0.7754; neighbours 4 O at 1.60–1.63 Å
B ×2 at 0.2883 0.1307 0.9713; neighbours 4 O at 1.44–1.49 Å
H ×2 at 0.7070 0.1365 0.0752; neighbours 1 O at 0.97 Å
H ×2 at 0.4754 0.2126 0.1895; neighbours 1 O at 0.97 Å
O ×2 at 0.5572 0.9215 0.3619; neighbours 1 Si at 1.61 Å, 3 Mn at 2.14–2.25 Å
O ×2 at 0.1844 0.3143 0.4500; neighbours 1 Si at 1.62 Å, 2 Mn at 2.16–2.20 Å, 1 Na at 2.36 Å
O ×2 at 0.4898 0.2177 0.9468; neighbours 1 B at 1.47 Å, 1 Si at 1.61 Å
O ×2 at 0.9211 0.0801 0.6309; neighbours 1 Si at 1.61 Å, 3 Mn at 2.18–2.32 Å
O ×2 at 0.1398 0.2371 0.9327; neighbours 1 B at 1.44 Å, 1 Si at 1.60 Å, 1 Na at 2.30 Å
O ×2 at 0.6741 0.3126 0.4000; neighbours 1 Si at 1.60 Å, 2 Mn at 2.16–2.19 Å
O ×2 at 0.0955 0.4486 0.7178; neighbours 2 Si at 1.63 Å, 1 Na at 2.49 Å
O ×2 at 0.7987 0.3239 0.8317; neighbours 2 Si at 1.62 Å, 1 Na at 2.43 Å
O ×2 at 0.4782 0.4381 0.7301; neighbours 2 Si at 1.63–1.65 Å, 1 Na at 2.72 Å
O ×2 at 0.7991 0.0676 0.1248; neighbours 1 H at 0.97 Å, 1 B at 1.49 Å, 1 Mn at 2.22 Å, 1 Na at 2.56 Å
O ×2 at 0.3326 0.1351 0.1440; neighbours 1 H at 0.97 Å, 1 B at 1.48 Å, 1 Mn at 2.25 Å, 1 Na at 2.45 Å
Volume 208.7 Å³ per formula unit, formation energy -1188 kcal/mol

MnH10B12O24
Space group P2_1/c (No. 14), 94 atoms in the conventional cell
Cell: a = 11.600 Å, b = 8.565 Å, c = 8.714 Å, β = 102.23 °
Mn ×2 at 0.0000 0.5000 0.0000; neighbours 6 O at 2.10–2.21 Å
B ×4 at 0.7154 0.4547 0.8612; neighbours 4 O at 1.44–1.51 Å
B ×4 at 0.6546 0.6011 0.6127; neighbours 3 O at 1.36 Å
B ×4 at 0.5285 0.5945 0.7942; neighbours 3 O at 1.36–1.38 Å
B ×4 at 0.8506 0.2013 0.9392; neighbours 4 O at 1.43–1.51 Å
B ×4 at 0.9751 0.2478 0.7451; neighbours 4 O at 1.42–1.56 Å
B ×4 at 0.0841 0.4820 0.7015; neighbours 3 O at 1.35–1.38 Å
H ×4 at 0.7417 0.5996 0.4450; neighbours 1 O at 0.98 Å
H ×4 at 0.4130 0.5960 0.9286; neighbours 1 O at 0.98 Å
H ×4 at 0.6760 0.2208 0.7998; neighbours 1 O at 1.00 Å
H ×4 at 0.2200 0.3684 0.0001; neighbours 1 O at 0.97 Å
H ×4 at 0.8163 0.1225 0.1482; neighbours 1 O at 1.00 Å
O ×4 at 0.7254 0.4915 0.7003; neighbours 2 B at 1.37–1.47 Å
O ×4 at 0.5556 0.6537 0.6593; neighbours 2 B at 1.37 Å
O ×4 at 0.6005 0.4922 0.8886; neighbours 2 B at 1.36–1.44 Å
O ×4 at 0.7331 0.2803 0.8809; neighbours 1 H at 1.00 Å, 2 B at 1.51 Å
O ×4 at 0.6802 0.6601 0.4785; neighbours 1 H at 0.98 Å, 1 B at 1.36 Å
O ×4 at 0.4236 0.6382 0.8283; neighbours 1 H at 0.98 Å, 1 B at 1.37 Å
O ×4 at 0.8681 0.2028 0.1138; neighbours 1 H at 1.00 Å, 2 B at 1.49–1.56 Å
O ×4 at 0.8406 0.0423 0.8843; neighbours 2 B at 1.37–1.44 Å
O ×4 at 0.9432 0.2866 0.8921; neighbours 2 B at 1.43–1.45 Å, 1 Mn at 2.10 Å
O ×4 at 0.9870 0.4202 0.2321; neighbours 2 B at 1.38–1.45 Å, 1 Mn at 2.17 Å
O ×4 at 0.1925 0.4704 0.0237; neighbours 1 H at 0.97 Å, 1 B at 1.45 Å, 1 Mn at 2.21 Å
O ×4 at 0.0779 0.3253 0.7190; neighbours 2 B at 1.35–1.42 Å
Volume 423.1 Å³ per formula unit, formation energy -2385 kcal/mol

Mn4SnH2B2Si4O18
Space group P-1 (No. 2), 31 atoms in the conventional cell
Cell: a = 6.956 Å, b = 7.335 Å, c = 7.639 Å, α = 78.20 °, β = 62.94 °, γ = 76.86 °
Mn ×2 at 0.0424 0.2858 0.2639; neighbours 6 O at 2.10–2.37 Å
Mn ×2 at 0.5465 0.2752 0.2642; neighbours 6 O at 2.12–2.46 Å
Si ×2 at 0.3162 0.3275 0.7577; neighbours 4 O at 1.60–1.63 Å
Si ×2 at 0.7542 0.3262 0.7768; neighbours 4 O at 1.59–1.63 Å
Sn ×1 at 0.0000 0.0000 0.0000; neighbours 6 O at 2.03–2.05 Å
B ×2 at 0.1804 0.1241 0.5680; neighbours 4 O at 1.45–1.48 Å
H ×2 at 0.6693 0.0491 0.6594; neighbours 1 O at 0.97 Å
O ×2 at 0.1473 0.9566 0.7095; neighbours 1 B at 1.45 Å, 1 Sn at 2.04 Å, 2 Mn at 2.37–2.46 Å
O ×2 at 0.1570 0.2194 0.9635; neighbours 1 Si at 1.62 Å, 1 Sn at 2.05 Å, 1 Mn at 2.18 Å
O ×2 at 0.9762 0.2525 0.5882; neighbours 1 B at 1.48 Å, 1 Si at 1.63 Å, 1 Mn at 2.27 Å
O ×2 at 0.7506 0.1944 0.9770; neighbours 1 Si at 1.63 Å, 1 Sn at 2.03 Å, 1 Mn at 2.12 Å
O ×2 at 0.3333 0.2301 0.5759; neighbours 1 B at 1.48 Å, 1 Si at 1.63 Å, 1 Mn at 2.16 Å
O ×2 at 0.5645 0.2747 0.7359; neighbours 2 Si at 1.62 Å
O ×2 at 0.2483 0.5511 0.7350; neighbours 1 Si at 1.60 Å, 2 Mn at 2.10–2.12 Å
O ×2 at 0.7174 0.5458 0.7932; neighbours 1 Si at 1.59 Å, 2 Mn at 2.14–2.17 Å
O ×2 at 0.2838 0.0838 0.3593; neighbours 1 H at 0.97 Å, 1 B at 1.48 Å, 2 Mn at 2.26–2.32 Å
Volume 335.7 Å³ per formula unit, formation energy -1834 kcal/mol

BNH6
Space group P2_1 (No. 4), 16 atoms in the conventional cell
Cell: a = 4.462 Å, b = 6.122 Å, c = 4.477 Å, β = 96.63 °
B ×2 at 0.3523 0.8709 0.6485; neighbours 3 H at 1.21 Å, 1 N at 1.59 Å
H ×2 at 0.9938 0.6412 0.7272; neighbours 1 N at 1.02 Å
H ×2 at 0.2682 0.6431 0.0061; neighbours 1 N at 1.02 Å
H ×2 at 0.3130 0.5190 0.6913; neighbours 1 N at 1.02 Å
H ×2 at 0.6247 0.8683 0.7130; neighbours 1 B at 1.22 Å
H ×2 at 0.2892 0.8681 0.3767; neighbours 1 B at 1.22 Å
H ×2 at 0.2396 0.0273 0.7597; neighbours 1 B at 1.21 Å
N ×2 at 0.2213 0.6538 0.7786; neighbours 3 H at 1.02 Å, 1 B at 1.59 Å
Volume 60.7 Å³ per formula unit, formation energy -51 kcal/mol

B3N3H5
Space group C2/c (No. 15), 88 atoms in the conventional cell
Cell: a = 9.174 Å, b = 20.125 Å, c = 5.356 Å, β = 122.99 °
B ×8 at 0.5875 0.4009 0.1370; neighbours 1 H at 1.20 Å, 2 N at 1.42 Å
B ×8 at 0.5843 0.1824 0.1327; neighbours 1 H at 1.19 Å, 2 N at 1.42–1.44 Å
B ×4 at 0.5000 0.2923 0.2500; neighbours 3 N at 1.43–1.47 Å
B ×4 at 0.5000 0.0745 0.2500; neighbours 1 H at 1.19 Å, 2 N at 1.42 Å
H ×8 at 0.6437 0.3063 0.0518; neighbours 1 N at 1.01 Å
H ×4 at 0.5000 0.4856 0.2500; neighbours 1 N at 1.01 Å
H ×8 at 0.6382 0.0876 0.0432; neighbours 1 N at 1.01 Å
H ×4 at 0.5000 0.0153 0.2500; neighbours 1 B at 1.19 Å
H ×8 at 0.6623 0.4304 0.0452; neighbours 1 B at 1.20 Å
H ×8 at 0.6588 0.2100 0.0361; neighbours 1 B at 1.19 Å
N ×4 at 0.5000 0.2195 0.2500; neighbours 3 B at 1.44–1.47 Å
N ×8 at 0.5790 0.1119 0.1287; neighbours 1 H at 1.01 Å, 2 B at 1.42 Å
N ×8 at 0.5828 0.3303 0.1345; neighbours 1 H at 1.01 Å, 2 B at 1.42 Å
N ×4 at 0.5000 0.4356 0.2500; neighbours 1 H at 1.01 Å, 2 B at 1.42 Å
Volume 103.7 Å³ per formula unit, formation energy -153 kcal/mol